## Crystal structure (calculated, from a machine-learned potential, ±0.05 eV/atom)

### Li3Mg
Space group I4/mmm (No. 139), 8 atoms in the conventional cell
Cell: a = 4.337 Å, c = 8.657 Å
Li ×2 at 0.0000 0.0000 0.5000; neighbours 8 Li at 3.06 Å, 4 Mg at 3.07 Å
Li ×4 at 0.0000 0.5000 0.7500; neighbours 4 Mg at 3.06 Å, 8 Li at 3.06 Å
Mg ×2 at 0.5000 0.5000 0.5000; neighbours 12 Li at 3.06 Å
Volume 81.4 Å³ per formula unit, formation energy -0.023 eV/atom


## Crystal structures (±0.05 eV per atom)

Sr19In8N7
Space group Fm-3m (No. 225), 136 atoms in the conventional cell
Cell: a = 15.557 Å
Sr ×24 at 0.0000 0.6664 0.5000; neighbours 2 N at 2.48–2.59 Å, 8 Sr at 3.66 Å, 4 In at 3.94 Å
Sr ×48 at 0.8349 0.0000 0.6651; neighbours 2 N at 2.57 Å, 7 Sr at 3.63–3.67 Å, 4 In at 3.70 Å
Sr ×4 at 0.0000 0.0000 0.5000; neighbours 6 N at 2.71 Å, 12 Sr at 3.63 Å
In ×32 at 0.3211 0.8211 0.6789; neighbours 3 In at 3.13 Å, 9 Sr at 3.70–3.94 Å
N ×24 at 0.0000 0.0000 0.3258; neighbours 6 Sr at 2.48–2.71 Å
N ×4 at 0.5000 0.0000 0.5000; neighbours 6 Sr at 2.59 Å
Volume 941.3 Å³ per formula unit, formation energy -20.27 eV per formula unit
Same arrangement of atoms: Ca19In8N7

LiBSbO3
Space group P-1 (No. 2), 12 atoms in the conventional cell
Cell: a = 5.072 Å, b = 5.569 Å, c = 6.218 Å, α = 93.27 °, β = 99.26 °, γ = 116.23 °
Li ×2 at 0.1354 0.4065 0.6549; neighbours 4 O at 1.87–2.12 Å
B ×2 at 0.8469 0.8175 0.7381; neighbours 3 O at 1.37 Å, 1 Sb at 2.58 Å
Sb ×2 at 0.4782 0.0155 0.7677; neighbours 3 O at 2.05–2.27 Å, 1 B at 2.58 Å
O ×2 at 0.9607 0.0927 0.7830; neighbours 1 B at 1.37 Å, 1 Li at 1.87 Å, 1 Sb at 2.27 Å
O ×2 at 0.5406 0.6772 0.7267; neighbours 1 B at 1.38 Å, 1 Li at 1.89 Å, 1 Sb at 2.05 Å
O ×2 at 0.0200 0.6973 0.6908; neighbours 1 B at 1.37 Å, 2 Li at 1.96–2.12 Å, 1 Sb at 2.16 Å
Volume 76.9 Å³ per formula unit, formation energy -12.34 eV per formula unit

Tb3Co4Ge13
Space group Pm-3n (No. 223), 40 atoms in the conventional cell
Cell: a = 8.708 Å
Tb ×6 at 0.0000 0.5000 0.7500; neighbours 12 Ge at 3.06 Å, 4 Co at 3.08 Å, 2 Tb at 4.35 Å
Co ×8 at 0.7500 0.2500 0.7500; neighbours 6 Ge at 2.38 Å, 3 Tb at 3.08 Å
Ge ×2 at 0.5000 0.5000 0.5000
Ge ×24 at 0.8037 0.3476 0.5000; neighbours 2 Co at 2.38 Å, 1 Ge at 2.65 Å, 3 Tb at 3.06 Å
Volume 330.2 Å³ per formula unit, formation energy -8.71 eV per formula unit
Same arrangement of atoms: Ho3Co4Ge13, Y3Ru4Ge13, Sm3Ru4Ge13, Sm3Ir4Ge13

Na2TiSi2GeSO12
Space group P1 (No. 1), 114 atoms in the conventional cell
Cell: a = 8.560 Å, b = 8.578 Å, c = 21.484 Å, α = 89.15 °, β = 88.84 °, γ = 60.16 °
Na: neighbours 6 to 10 O at 2.25–3.03 Å
Ti: neighbours 6 O at 1.82–2.13 Å
Si: neighbours 4 O at 1.59–1.66 Å
Ge: neighbours 4 to 6 O at 1.74–2.22 Å
S: neighbours 4 O at 1.44–1.49 Å
O: neighbours 0 to 1 S at 1.44–1.49 Å, 0 to 1 Ti at 1.82–2.13 Å, 0 to 2 Na at 2.25–3.03 Å, 0 to 1 Si at 1.59–1.66 Å, 0 to 1 Ge at 1.74–2.22 Å
Volume 228.0 Å³ per formula unit, formation energy -46.98 eV per formula unit